Crystal structures (calculated, machine-learned potential, ±5 kJ/mol per atom)

### Rb2MgH4
Space group P-1 (No. 2), 28 atoms in the conventional cell
Cell: a = 6.266 Å, b = 8.030 Å, c = 11.654 Å, α = 107.79 °, β = 90.17 °, γ = 90.07 °
Rb ×2 at 0.2527 0.4985 0.8482; neighbours 9 H at 2.79–3.25 Å
Rb ×2 at 0.7507 0.5018 0.6520; neighbours 9 H at 2.79–3.26 Å
Rb ×2 at 0.7495 0.1165 0.3174; neighbours 8 H at 2.82–3.33 Å
Rb ×2 at 0.2484 0.8832 0.1827; neighbours 8 H at 2.82–3.30 Å
Mg ×2 at 0.7510 0.7506 0.9451; neighbours 4 H at 1.82–1.90 Å
Mg ×2 at 0.2483 0.2498 0.5551; neighbours 4 H at 1.82–1.90 Å
H ×2 at 0.5235 0.7933 0.8591; neighbours 1 Mg at 1.83 Å, 4 Rb at 2.88–3.15 Å
H ×2 at 0.2519 0.4984 0.5970; neighbours 1 Mg at 1.90 Å, 5 Rb at 2.90–3.21 Å
H ×2 at 0.2357 0.1760 0.3914; neighbours 1 Mg at 1.82 Å, 4 Rb at 2.79–3.33 Å
H ×2 at 0.4854 0.2016 0.6317; neighbours 1 Mg at 1.83 Å, 4 Rb at 2.88–3.25 Å
H ×2 at 0.9897 0.7983 0.8701; neighbours 1 Mg at 1.83 Å, 4 Rb at 2.87–3.26 Å
H ×2 at 0.7383 0.8240 0.1087; neighbours 1 Mg at 1.82 Å, 4 Rb at 2.79–3.30 Å
H ×2 at 0.7514 0.5019 0.9029; neighbours 1 Mg at 1.90 Å, 5 Rb at 2.90–3.21 Å
H ×2 at 0.0193 0.2076 0.6396; neighbours 1 Mg at 1.83 Å, 4 Rb at 2.87–3.16 Å
Volume 139.6 Å³ per formula unit, formation energy -180 kJ/mol

---

### Rb2MgH4
Space group Pnma (No. 62), 28 atoms in the conventional cell
Cell: a = 8.045 Å, b = 6.256 Å, c = 10.989 Å
Rb ×4 at 0.6535 0.2500 0.0837; neighbours 10 H at 2.76–3.45 Å
Rb ×4 at 0.9923 0.2500 0.8019; neighbours 9 H at 2.81–3.39 Å
Mg ×4 at 0.7230 0.2500 0.4199; neighbours 4 H at 1.82–1.85 Å
H ×8 at 0.8052 0.4884 0.3445; neighbours 1 Mg at 1.83 Å, 5 Rb at 2.81–3.45 Å
H ×4 at 0.4967 0.2500 0.4214; neighbours 1 Mg at 1.82 Å, 4 Rb at 2.76–3.39 Å
H ×4 at 0.3151 0.2500 0.9262; neighbours 1 Mg at 1.85 Å, 5 Rb at 2.88–3.23 Å
Volume 138.3 Å³ per formula unit, formation energy -197 kJ/mol

---

### Rb2MgH4
Space group Cmcm (No. 63), 28 atoms in the conventional cell
Cell: a = 8.107 Å, b = 10.387 Å, c = 8.686 Å
Rb ×4 at 0.0000 0.0000 0.5000; neighbours 6 H at 2.83–3.54 Å
Rb ×4 at 0.0000 0.5866 0.7500; neighbours 6 H at 2.73–3.03 Å
Mg ×4 at 0.0000 0.2418 0.7500; neighbours 4 H at 1.82–1.86 Å
H ×8 at 0.1662 0.1180 0.7500; neighbours 1 Mg at 1.86 Å, 3 Rb at 2.73–2.83 Å
H ×8 at 0.0000 0.6643 0.0726; neighbours 1 Mg at 1.82 Å, 3 Rb at 2.92–3.54 Å
Volume 182.9 Å³ per formula unit, formation energy -132 kJ/mol

---

### Rb4Mg3H10
Space group Cmce (No. 64), 68 atoms in the conventional cell
Cell: a = 5.937 Å, b = 13.928 Å, c = 13.283 Å
Rb ×8 at 0.5000 0.4597 0.6391; neighbours 10 H at 2.80–3.01 Å
Rb ×8 at 0.5000 0.2576 0.8952; neighbours 11 H at 2.91–3.34 Å
Mg ×4 at 0.5000 0.0000 0.5000; neighbours 6 H at 1.95 Å
Mg ×8 at 0.5000 0.1242 0.6562; neighbours 6 H at 1.88–2.11 Å
H ×8 at 0.5000 0.2587 0.6457; neighbours 1 Mg at 1.88 Å, 5 Rb at 2.80–3.34 Å
H ×8 at 0.5000 0.4735 0.8551; neighbours 2 Mg at 1.96–2.11 Å, 4 Rb at 2.88–3.05 Å
H ×8 at 0.2500 0.1135 0.7500; neighbours 2 Mg at 1.94 Å, 4 Rb at 2.99–3.15 Å
H ×16 at 0.7843 0.4007 0.4616; neighbours 2 Mg at 1.95–2.05 Å, 4 Rb at 2.90–3.04 Å
Volume 274.6 Å³ per formula unit, formation energy -536 kJ/mol